## Pm3E, E = Si, Sn and Pb, space group Pm-3m (No. 221) (computed, from a machine-learned potential, ±0.05 eV/atom)

{"compound": "Pm3Si", "a (Å)": "4.650", "volume per formula unit (Å³)": "100.5", "formation energy from the elements (eV/atom)": "-0.345"}
{"compound": "Pm3Sn", "a (Å)": "4.823", "volume per formula unit (Å³)": "112.2", "formation energy from the elements (eV/atom)": "-0.566"}
{"compound": "Pm3Pb", "a (Å)": "4.851", "volume per formula unit (Å³)": "114.2", "formation energy from the elements (eV/atom)": "-0.491"}